## Crystal structures (calculated, machine-learned potential, ±0.07 eV/atom)

Ag2HgO2
Space group P4_32_12 (No. 96), 20 atoms in the conventional cell
Cell: a = 6.148 Å, c = 8.348 Å
Ag ×8 at 0.4977 0.7461 0.6271; neighbours 2 O at 2.09 Å
Hg ×4 at 0.2151 0.2151 0.5000; neighbours 4 O at 2.04–2.51 Å
O ×8 at 0.2471 0.6215 0.4825; neighbours 2 Hg at 2.04–2.51 Å, 2 Ag at 2.09 Å
Volume 78.9 Å³ per formula unit, formation energy -0.268 eV/atom

NaAcIn2
Space group Fm-3m (No. 225), 16 atoms in the conventional cell
Cell: a = 7.821 Å
Na ×4 at 0.5000 0.0000 0.0000; neighbours 8 In at 3.39 Å, 6 Ac at 3.91 Å
Ac ×4 at 0.5000 0.0000 0.5000; neighbours 8 In at 3.39 Å, 6 Na at 3.91 Å
In ×8 at 0.7500 0.7500 0.7500; neighbours 4 Ac at 3.39 Å, 4 Na at 3.39 Å
Volume 119.6 Å³ per formula unit, formation energy -0.326 eV/atom

MgPb
Space group Pmma (No. 51), 4 atoms in the conventional cell
Cell: a = 5.384 Å, b = 3.443 Å, c = 5.394 Å
Mg ×2 at 0.7500 0.5000 0.7517; neighbours 8 Pb at 3.20 Å, 2 Mg at 3.44 Å
Pb ×2 at 0.7500 0.0000 0.2513; neighbours 8 Mg at 3.20 Å, 2 Pb at 3.44 Å
Volume 50.0 Å³ per formula unit, formation energy -0.069 eV/atom

Li9Mn7O16
Space group P2/m (No. 10), 32 atoms in the conventional cell
Cell: a = 9.587 Å, b = 2.812 Å, c = 10.449 Å, β = 96.87 °
Li ×2 at 0.2594 0.5000 0.6371; neighbours 6 O at 2.06–2.29 Å
Li ×2 at 0.2538 0.5000 0.1266; neighbours 6 O at 1.97–2.17 Å
Li ×2 at 0.2404 0.0000 0.3651; neighbours 5 O at 2.03–2.09 Å
Li ×2 at 0.7334 0.0000 0.1055; neighbours 6 O at 2.12–2.34 Å
Li ×1 at 0.5000 0.5000 0.0000; neighbours 6 O at 2.05–2.13 Å
Mn ×2 at 0.5117 0.0000 0.7647; neighbours 6 O at 1.78–2.14 Å, 2 Mn at 2.81 Å
Mn ×1 at 0.0000 0.0000 0.5000; neighbours 6 O at 1.92–2.24 Å, 2 Mn at 2.81 Å
Mn ×1 at 0.0000 0.0000 0.0000; neighbours 6 O at 1.93–2.20 Å, 2 Mn at 2.81 Å
Mn ×2 at 0.9909 0.5000 0.2484; neighbours 6 O at 1.92–2.26 Å, 2 Mn at 2.81 Å
Mn ×1 at 0.5000 0.5000 0.5000; neighbours 6 O at 1.93–2.23 Å, 2 Mn at 2.81 Å
O ×2 at 0.3927 0.5000 0.8093; neighbours 2 Mn at 1.90 Å, 4 Li at 2.08–2.13 Å
O ×2 at 0.8836 0.5000 0.5547; neighbours 3 Mn at 1.92–2.26 Å, 3 Li at 2.08–2.29 Å
O ×2 at 0.3797 0.5000 0.3041; neighbours 3 Mn at 1.94–2.23 Å, 3 Li at 2.09 Å
O ×2 at 0.3987 0.0000 0.5751; neighbours 3 Mn at 1.93–2.14 Å, 2 Li at 2.09 Å
O ×2 at 0.8762 0.0000 0.3037; neighbours 3 Mn at 1.92–2.24 Å, 3 Li at 2.06–2.34 Å
O ×2 at 0.3839 0.0000 0.0823; neighbours 1 Mn at 1.78 Å, 5 Li at 1.97–2.14 Å
O ×2 at 0.8795 0.5000 0.0497; neighbours 3 Mn at 1.93–2.22 Å, 3 Li at 2.11 Å
O ×2 at 0.8913 0.0000 0.8025; neighbours 3 Mn at 1.92–2.20 Å, 3 Li at 2.03–2.17 Å
Volume 279.6 Å³ per formula unit, formation energy -2.173 eV/atom